## Lowest-energy products of mixtures of solids, 0 K (calculated)

RhCl3 + ZrCl4: no products of lower energy found
Y2Te3 + CaTe: no products of lower energy found
CaO + Pd: no products of lower energy found

* * *

2 RhCl3 + 3 Pb -> 2 Rh + 3 PbCl2   -4.74 ± 0.2 eV
La2Te3 + ZnTe: no products of lower energy found

* * *

## Bond lengths by coordination number

- Rh–Cl: neighbours 6, average length, median 2.34 Å, average length, middle 80% 2.33–2.36 Å, crystals 10, example RhN3Cl6O

* * *

## Lowest-energy products of mixtures of solids, 0 K

2 RhCl3 + 3 Mn -> 2 Rh + 3 MnCl2   -864 ± 20 kJ/mol
MoF6 + SnF4: no products of lower energy found
ScF3 + 3 Li -> Sc + 3 LiF   -207 ± 13 kJ/mol
CoF3 + SbF5: no products of lower energy found
2 Cs2S + 22 Ga -> 3 CsGa7 + CsGaS2   -132 ± 90 kJ/mol
Na2Te + Rb2Te: no products of lower energy found
IrTe2 + PtTe2: no products of lower energy found
Cs2Se + Gd2Se3: no products of lower energy found